# Crystal structures (computed, machine-learned potential, ±3 kJ/mol per atom)

### NiV2O6
Space group P1 (No. 1), 9 atoms in the conventional cell
Cell: a = 5.140 Å, b = 5.210 Å, c = 5.234 Å, α = 76.84 °, β = 64.28 °, γ = 76.65 °
V ×1 at 0.9592 0.8835 0.9329; neighbours 4 O at 1.66–1.77 Å
V ×1 at 0.5863 0.4716 0.8008; neighbours 5 O at 1.64–2.02 Å
Ni ×1 at 0.3876 0.1164 0.4770; neighbours 5 O at 1.93–2.08 Å
O ×1 at 0.5267 0.4008 0.5403; neighbours 1 V at 1.65 Å, 1 Ni at 1.93 Å
O ×1 at 0.3840 0.3052 0.1019; neighbours 1 V at 1.64 Å, 1 Ni at 1.99 Å
O ×1 at 0.9427 0.1889 0.7168; neighbours 2 V at 1.74–2.02 Å, 1 Ni at 2.07 Å
O ×1 at 0.7677 0.9110 0.2771; neighbours 1 V at 1.66 Å, 1 Ni at 1.96 Å
O ×1 at 0.8538 0.6559 0.8264; neighbours 2 V at 1.69–1.91 Å
O ×1 at 0.3420 0.8184 0.8276; neighbours 2 V at 1.77–1.94 Å, 1 Ni at 2.08 Å
Volume 121.6 Å³ per formula unit, formation energy -1754 kJ/mol

### NiV2O6
Space group P2_1/c (No. 14), 72 atoms in the conventional cell
Cell: a = 7.720 Å, b = 9.385 Å, c = 14.201 Å, β = 94.39 °
V ×4 at 0.1667 0.2765 0.4002; neighbours 4 O at 1.65–1.80 Å
V ×4 at 0.3145 0.7268 0.8809; neighbours 4 O at 1.64–1.84 Å
V ×4 at 0.5836 0.2023 0.4017; neighbours 4 O at 1.64–1.77 Å
V ×4 at 0.8983 0.7805 0.8735; neighbours 4 O at 1.65–1.82 Å
Ni ×4 at 0.1327 0.5467 0.2250; neighbours 5 O at 1.96–2.04 Å
Ni ×4 at 0.4509 0.4779 0.7086; neighbours 5 O at 1.96–2.02 Å
O ×4 at 0.0036 0.1741 0.3611; neighbours 1 V at 1.65 Å, 1 Ni at 1.96 Å
O ×4 at 0.4594 0.8549 0.8908; neighbours 1 V at 1.64 Å, 1 Ni at 1.99 Å
O ×4 at 0.1980 0.4078 0.3253; neighbours 1 V at 1.66 Å, 1 Ni at 1.97 Å
O ×4 at 0.3724 0.6036 0.8075; neighbours 1 V at 1.64 Å, 1 Ni at 1.96 Å
O ×4 at 0.6302 0.1092 0.3023; neighbours 1 V at 1.72 Å, 2 Ni at 1.99–2.02 Å
O ×4 at 0.7604 0.8603 0.7954; neighbours 1 V at 1.66 Å, 1 Ni at 1.97 Å
O ×4 at 0.6152 0.3726 0.3846; neighbours 1 V at 1.64 Å, 1 Ni at 1.97 Å
O ×4 at 0.8750 0.6059 0.8709; neighbours 1 V at 1.65 Å, 1 Ni at 1.97 Å
O ×4 at 0.3639 0.1744 0.4179; neighbours 2 V at 1.75–1.80 Å
O ×4 at 0.1128 0.8130 0.8334; neighbours 2 V at 1.82–1.84 Å, 1 Ni at 2.04 Å
O ×4 at 0.1210 0.3498 0.5117; neighbours 2 V at 1.77 Å
O ×4 at 0.2907 0.6493 0.9945; neighbours 2 V at 1.77–1.79 Å
Volume 128.2 Å³ per formula unit, formation energy -1789 kJ/mol

# Crystal structure

NiV2O7
Space group P-1 (No. 2), 20 atoms in the conventional cell
Cell: a = 5.826 Å, b = 6.571 Å, c = 7.573 Å, α = 81.57 °, β = 83.77 °, γ = 76.65 °
V ×2 at 0.6173 0.8490 0.2331; neighbours 4 O at 1.63–1.79 Å
V ×2 at 0.7970 0.3281 0.9131; neighbours 4 O at 1.64–1.80 Å
Ni ×2 at 0.6047 0.3511 0.3577; neighbours 6 O at 1.76–2.10 Å
O ×2 at 0.8748 0.2452 0.4534; neighbours 1 Ni at 1.76 Å
O ×2 at 0.7532 0.4153 0.1132; neighbours 1 V at 1.67 Å, 1 Ni at 1.99 Å
O ×2 at 0.5532 0.0722 0.3170; neighbours 1 V at 1.63 Å, 1 Ni at 2.00 Å
O ×2 at 0.7189 0.5241 0.7554; neighbours 1 V at 1.64 Å, 1 Ni at 2.10 Å
O ×2 at 0.3930 0.8458 0.0905; neighbours 2 V at 1.77–1.79 Å
O ×2 at 0.0968 0.1865 0.8696; neighbours 2 V at 1.74–1.80 Å
O ×2 at 0.5911 0.6524 0.4055; neighbours 1 V at 1.72 Å, 2 Ni at 2.02–2.05 Å
Volume 139.1 Å³ per formula unit, formation energy -1627 kJ/mol